# Ir selenides (computed, from a machine-learned potential, ±0.7 kcal/mol per atom of the compound)

compound  Se per Ir  formation energy per Ir (kcal/mol)  formation energy per Se (kcal/mol)
IrSe2     2.00       -27                                 -13
Ir3Se8    2.67       -30                                 -11

3 IrSe2 + 2 Se -> Ir3Se8: -9 ± 10 kcal/mol, or -4 per Se

# Ir tellurides

- IrTe2: Te per Ir 2.00, formation energy per Ir -23 kcal/mol, formation energy per Te -11 kcal/mol
- Ir3Te8: Te per Ir 2.67, formation energy per Ir -25 kcal/mol, formation energy per Te -9 kcal/mol

3 IrTe2 + 2 Te -> Ir3Te8: -8 ± 10 kcal/mol, or -4 per Te

# K sulfides (±3 kJ/mol per atom of the compound)

- K2S: S per K 0.50, formation energy per K -181 kJ/mol, formation energy per S -363 kJ/mol
- KS: S per K 1.00, formation energy per K -217 kJ/mol, formation energy per S -217 kJ/mol
- K2S3: S per K 1.50, formation energy per K -233 kJ/mol, formation energy per S -155 kJ/mol
- K2S5: S per K 2.50, formation energy per K -241 kJ/mol, formation energy per S -96 kJ/mol
- KS3: S per K 3.00, formation energy per K -240 kJ/mol, formation energy per S -80 kJ/mol

K2S + S -> 2 KS: -72 ± 13 kJ/mol, or -72 per S
2 KS + S → K2S3: -31 ± 16 kJ/mol, or -31 per S
K2S3 + 2 S -> K2S5: -15 ± 20 kJ/mol, or -8 per S
K2S5 + S -> 2 KS3: 1 ± 30 kJ/mol, or 1 per S

# K nitrides (±5 kJ/mol per atom of the compound)

| compound | N per K | formation energy per K (kJ/mol) | formation energy per N (kJ/mol) |
| --- | --- | --- | --- |
| KN2 | 2.00 | -11 | -5 |
| KN3 | 3.00 | -12 | -4 |

2 KN2 + N2 → 2 KN3: -3 ± 60 kJ/mol, or -1 per N